Cr polymorphs (computed, machine-learned potential, ±7 meV/atom)

A) Im-3m, 11.9 Å³ per formula unit, relative energy 0 meV/atom; a = 2.878 Å
   Cr (0.500, 0.500, 0.500): 14 Cr at 2.49–2.88 Å
B) P4_2/mnm, 12.4 Å³ per formula unit, relative energy 297 meV/atom; a = 8.684 Å, c = 4.622 Å
   Cr (0.597, 0.403, 0.500): 13 Cr at 2.37–2.95 Å
   Cr (0.873, 0.473, 0.500): 14 Cr at 2.25–2.81 Å
   Cr (0.957, 0.765, 0.500): 12 Cr at 2.37–3.41 Å
   Cr (0.800, 0.200, 0.243): 13 Cr at 2.25–2.95 Å
C) Fddd, 12.1 Å³ per formula unit, relative energy 219 meV/atom; a = 2.419 Å, b = 4.938 Å, c = 8.128 Å; origin choice 2
   Cr (0.875, 0.375, 0.375): 14 Cr at 2.42–2.99 Å

---

Relaxed crystal structures (±0.05 eV/atom)

### ZnCrF5
Space group P2_1/c (No. 14), 28 atoms in the conventional cell
Cell: a = 5.072 Å, b = 9.654 Å, c = 7.333 Å, β = 108.81 °
Zn ×4 at 0.0018 0.9982 0.7277; neighbours 5 F at 1.91–2.20 Å
Cr ×4 at 0.5862 0.7567 0.8767; neighbours 6 F at 1.87–1.91 Å
F ×4 at 0.8900 0.8803 0.9097; neighbours 1 Cr at 1.90 Å, 1 Zn at 1.97 Å
F ×4 at 0.8370 0.6070 0.9781; neighbours 1 Cr at 1.91 Å, 2 Zn at 2.02–2.20 Å
F ×4 at 0.6434 0.4093 0.7182; neighbours 1 Cr at 1.87 Å, 1 Zn at 1.92 Å
F ×4 at 0.7286 0.1418 0.6643; neighbours 1 Cr at 1.89 Å, 1 Zn at 1.91 Å
F ×4 at 0.6104 0.6975 0.6341; neighbours 2 Cr at 1.90 Å
Volume 85.0 Å³ per formula unit, formation energy −2.797 eV/atom

### Cr3Fe
Space group Pm-3m (No. 221), 4 atoms in the conventional cell
Cell: a = 3.623 Å
Cr ×3 at 0.0000 0.5000 0.5000; neighbours 8 Cr at 2.56 Å, 4 Fe at 2.56 Å
Fe ×1 at 0.0000 0.0000 0.0000; neighbours 12 Cr at 2.56 Å
Volume 47.6 Å³ per formula unit, formation energy 0.294 eV/atom

### CrFe4
Space group Fmmm (No. 69), 20 atoms in the conventional cell
Cell: a = 2.862 Å, b = 4.002 Å, c = 20.166 Å
Cr ×4 at 0.5000 0.5000 0.0000; neighbours 6 Cr at 2.46–2.86 Å, 8 Fe at 2.48–2.85 Å
Fe ×8 at 0.0000 0.0000 0.3997; neighbours 10 Fe at 2.46–2.86 Å, 4 Cr at 2.48–2.85 Å
Fe ×8 at 0.5000 0.0000 0.3001; neighbours 14 Fe at 2.46–2.86 Å
Volume 57.7 Å³ per formula unit, formation energy 0.046 eV/atom

### Cr3Fe
Space group Fm-3m (No. 225), 16 atoms in the conventional cell
Cell: a = 5.748 Å
Cr ×8 at 0.2500 0.2500 0.2500; neighbours 10 Cr at 2.49–2.87 Å, 4 Fe at 2.49 Å
Cr ×4 at 0.0000 0.0000 0.0000; neighbours 8 Cr at 2.49 Å, 6 Fe at 2.87 Å
Fe ×4 at 0.0000 0.0000 0.5000; neighbours 14 Cr at 2.49–2.87 Å
Volume 47.5 Å³ per formula unit, formation energy 0.159 eV/atom

---

Isostructural ECr2, E = Ti, Zr and Hf, P6_3/mmc (No. 194) (±0.05 eV per atom)

| compound | a (Å) | c (Å) | volume per formula unit (Å³) | E–Cr distance (Å) | formation energy from the elements (eV per formula unit) |
| --- | --- | --- | --- | --- | --- |
| TiCr2 | 4.888 | 15.914 | 41.2 | 2.84 | -0.20 |
| ZrCr2 | 5.081 | 16.553 | 46.3 | 2.96 | -0.20 |
| HfCr2 | 5.045 | 16.449 | 45.3 | 2.94 | -0.33 |

---

Relaxed crystal structures (±1.2 kcal/mol per atom)

CrRh2Sn
Space group Fm-3m (No. 225), 16 atoms in the conventional cell
Cell: a = 6.214 Å
Cr ×4 at 0.0000 0.5000 0.0000; neighbours 8 Rh at 2.69 Å, 6 Sn at 3.11 Å
Sn ×4 at 0.0000 0.5000 0.5000; neighbours 8 Rh at 2.69 Å, 6 Cr at 3.11 Å
Rh ×8 at 0.7500 0.2500 0.7500; neighbours 4 Sn at 2.69 Å, 4 Cr at 2.69 Å, 6 Rh at 3.11 Å
Volume 60.0 Å³ per formula unit, formation energy -32 kcal/mol

Ti2CrRh
Space group Immm (No. 71), 8 atoms in the conventional cell
Cell: a = 3.081 Å, b = 4.535 Å, c = 8.288 Å
Ti ×4 at 0.0000 0.5000 0.2515; neighbours 4 Rh at 2.57–3.08 Å, 4 Cr at 2.59–3.06 Å, 6 Ti at 2.74–3.08 Å
Cr ×2 at 0.5000 0.5000 0.0000; neighbours 8 Ti at 2.59–3.06 Å, 4 Rh at 2.74 Å, 2 Cr at 3.08 Å
Rh ×2 at 0.5000 0.5000 0.5000; neighbours 8 Ti at 2.57–3.08 Å, 4 Cr at 2.74 Å, 2 Rh at 3.08 Å
Volume 57.9 Å³ per formula unit, formation energy -20 kcal/mol

CrRh2Zn
Space group P4/mmm (No. 123), 4 atoms in the conventional cell
Cell: a = 4.226 Å, c = 3.000 Å
Zn ×1 at 0.5000 0.5000 0.0000; neighbours 8 Rh at 2.59 Å, 4 Cr at 2.99 Å, 2 Zn at 3.00 Å
Cr ×1 at 0.0000 0.0000 0.0000; neighbours 8 Rh at 2.59 Å, 4 Zn at 2.99 Å, 2 Cr at 3.00 Å
Rh ×2 at 0.0000 0.5000 0.5000; neighbours 4 Zn at 2.59 Å, 4 Cr at 2.59 Å, 6 Rh at 2.99 Å
Volume 53.6 Å³ per formula unit, formation energy -20 kcal/mol

CrRu
Space group P-6m2 (No. 187), 2 atoms in the conventional cell
Cell: a = 2.664 Å, c = 4.186 Å
Cr ×1 at 0.3333 0.6667 0.5000; neighbours 6 Ru at 2.60 Å, 6 Cr at 2.66 Å
Ru ×1 at 0.0000 0.0000 0.0000; neighbours 6 Cr at 2.60 Å, 6 Ru at 2.66 Å
Volume 25.7 Å³ per formula unit, formation energy 6 kcal/mol

Cr3Ru
Space group Pm-3n (No. 223), 8 atoms in the conventional cell
Cell: a = 4.641 Å
Cr ×6 at 0.2500 0.0000 0.5000; neighbours 10 Cr at 2.32–2.84 Å, 4 Ru at 2.59 Å
Ru ×2 at 0.0000 0.0000 0.0000; neighbours 12 Cr at 2.59 Å
Volume 50.0 Å³ per formula unit, formation energy 7 kcal/mol

CrRu2Si
Space group Fm-3m (No. 225), 16 atoms in the conventional cell
Cell: a = 5.873 Å
Cr ×4 at 0.0000 0.0000 0.0000; neighbours 8 Ru at 2.54 Å, 6 Si at 2.94 Å
Si ×4 at 0.5000 0.5000 0.5000; neighbours 8 Ru at 2.54 Å, 6 Cr at 2.94 Å
Ru ×8 at 0.2500 0.7500 0.2500; neighbours 4 Cr at 2.54 Å, 4 Si at 2.54 Å, 6 Ru at 2.94 Å
Volume 50.6 Å³ per formula unit, formation energy -37 kcal/mol

CrRu2Sn
Space group Fm-3m (No. 225), 16 atoms in the conventional cell
Cell: a = 6.168 Å
Cr ×4 at 0.5000 0.0000 0.0000; neighbours 8 Ru at 2.67 Å, 6 Sn at 3.08 Å
Sn ×4 at 0.0000 0.0000 0.0000; neighbours 8 Ru at 2.67 Å, 6 Cr at 3.08 Å
Ru ×8 at 0.7500 0.7500 0.2500; neighbours 4 Sn at 2.67 Å, 4 Cr at 2.67 Å, 6 Ru at 3.08 Å
Volume 58.7 Å³ per formula unit, formation energy -12 kcal/mol

CrS2
Space group I-42d (No. 122), 12 atoms in the conventional cell
Cell: a = 5.120 Å, c = 9.729 Å
Cr ×4 at 0.5000 0.5000 0.0000; neighbours 4 S at 2.19 Å
S ×8 at 0.2500 0.2485 0.8750; neighbours 2 Cr at 2.19 Å
Volume 63.8 Å³ per formula unit, formation energy -22 kcal/mol